# Crystal structures (computed, ±0.05 eV/atom)

Na2CdHg
Space group Fm-3m (No. 225), 16 atoms in the conventional cell
Cell: a = 7.343 Å
Na ×8 at 0.2500 0.2500 0.2500; neighbours 4 Hg at 3.18 Å, 4 Cd at 3.18 Å, 6 Na at 3.67 Å
Cd ×4 at 0.5000 0.5000 0.5000; neighbours 8 Na at 3.18 Å
Hg ×4 at 0.5000 0.5000 0.0000; neighbours 8 Na at 3.18 Å
Volume 99.0 Å³ per formula unit, formation energy −0.102 eV/atom
Same arrangement of atoms: MgY2Al, Tc2GeSb, Ca2PdCu, Pm2AuGe

Na6NiS4O16
Space group P2_1/c (No. 14), 54 atoms in the conventional cell
Cell: a = 9.581 Å, b = 9.128 Å, c = 8.091 Å, β = 113.26 °
Na ×4 at 0.9400 0.6536 0.5884; neighbours 7 O at 2.34–2.95 Å
Na ×4 at 0.8119 0.5135 0.9643; neighbours 6 O at 2.31–2.45 Å
Na ×4 at 0.6158 0.1310 0.6864; neighbours 7 O at 2.25–2.68 Å
Ni ×2 at 0.5000 0.5000 0.5000; neighbours 6 O at 2.04–2.11 Å
S ×4 at 0.6415 0.8017 0.7202; neighbours 4 O at 1.47–1.49 Å
S ×4 at 0.1615 0.8515 0.8467; neighbours 4 O at 1.46–1.50 Å
O ×4 at 0.5262 0.6827 0.6557; neighbours 1 S at 1.49 Å, 1 Ni at 2.05 Å, 1 Na at 2.25 Å
O ×4 at 0.6326 0.8932 0.5669; neighbours 1 S at 1.47 Å, 3 Na at 2.34–2.46 Å
O ×4 at 0.1460 0.5842 0.5037; neighbours 1 S at 1.46 Å, 3 Na at 2.34–2.68 Å
O ×4 at 0.7934 0.7369 0.8078; neighbours 1 S at 1.47 Å, 3 Na at 2.37–2.77 Å
O ×4 at 0.6055 0.8928 0.8480; neighbours 1 S at 1.47 Å, 1 Ni at 2.11 Å, 1 Na at 2.56 Å
O ×4 at 0.0348 0.8964 0.6799; neighbours 1 S at 1.47 Å, 4 Na at 2.31–2.95 Å
O ×4 at 0.6967 0.0962 0.1702; neighbours 1 S at 1.50 Å, 1 Ni at 2.04 Å, 2 Na at 2.41–2.63 Å
O ×4 at 0.8329 0.1910 0.6400; neighbours 1 S at 1.47 Å, 3 Na at 2.31–2.43 Å
Volume 325.0 Å³ per formula unit, formation energy −1.967 eV/atom

P3N5
Space group Imm2 (No. 44), 16 atoms in the conventional cell
Cell: a = 2.607 Å, b = 12.841 Å, c = 4.390 Å
P ×4 at 0.5000 0.8182 0.0464; neighbours 5 N at 1.70–1.74 Å
P ×2 at 0.0000 0.0000 0.6922; neighbours 4 N at 1.57–1.66 Å
N ×4 at 0.5000 0.7236 0.7752; neighbours 3 P at 1.70–1.73 Å
N ×4 at 0.0000 0.8961 0.9183; neighbours 3 P at 1.66–1.74 Å
N ×2 at 0.5000 0.0000 0.4926; neighbours 2 P at 1.57 Å
Volume 73.5 Å³ per formula unit, formation energy −0.261 eV/atom

Ba3CaNb2O9
Space group P-3m1 (No. 164), 15 atoms in the conventional cell
Cell: a = 5.878 Å, c = 7.267 Å
Ba ×1 at 0.0000 0.0000 0.0000; neighbours 12 O at 2.90–2.94 Å
Ba ×2 at 0.3333 0.6667 0.6736; neighbours 12 O at 2.92–3.07 Å
Ca ×1 at 0.0000 0.0000 0.5000; neighbours 6 O at 2.25 Å
Nb ×2 at 0.3333 0.6667 0.1707; neighbours 6 O at 1.90–2.10 Å
O ×6 at 0.1766 0.8234 0.3132; neighbours 1 Nb at 1.90 Å, 1 Ca at 2.25 Å, 4 Ba at 2.90–3.07 Å
O ×3 at 0.5000 0.0000 0.0000; neighbours 2 Nb at 2.10 Å, 4 Ba at 2.92–2.94 Å
Volume 217.5 Å³ per formula unit, formation energy −3.285 eV/atom
Same arrangement of atoms: Ba3CoTa2O9, Ba3CaTa2O9, Sr3ZnNb2O9, Ba3ZnNb2O9

CuCeO3
Space group Pm-3m (No. 221), 5 atoms in the conventional cell
Cell: a = 3.800 Å
Ce ×1 at 0.5000 0.5000 0.5000; neighbours 12 O at 2.69 Å
Cu ×1 at 0.0000 0.0000 0.0000; neighbours 6 O at 1.90 Å
O ×3 at 0.0000 0.0000 0.5000; neighbours 2 Cu at 1.90 Å, 4 Ce at 2.69 Å
Volume 54.9 Å³ per formula unit, formation energy −2.211 eV/atom
Same arrangement of atoms: LaFeO3, CsYbO3, BaZnO3, SrZrO3

Tb3SOF5
Space group Pm (No. 6), 20 atoms in the conventional cell
Cell: a = 9.336 Å, b = 3.674 Å, c = 9.386 Å, β = 119.53 °
Tb ×1 at 0.4164 0.0000 0.1331; neighbours 2 O at 2.30–2.34 Å, 5 F at 2.34–2.41 Å, 2 S at 2.87 Å
Tb ×1 at 0.8677 0.0000 0.2714; neighbours 1 O at 2.24 Å, 6 F at 2.28–2.47 Å, 2 S at 2.86 Å
Tb ×1 at 0.7014 0.0000 0.5845; neighbours 1 O at 2.25 Å, 6 F at 2.28–2.44 Å, 2 S at 2.86 Å
Tb ×1 at 0.5955 0.5000 0.8951; neighbours 5 F at 2.29–2.42 Å, 2 O at 2.30 Å, 2 S at 2.98 Å
Tb ×1 at 0.1229 0.5000 0.7147; neighbours 7 F at 2.28–2.38 Å, 2 S at 2.85 Å
Tb ×1 at 0.2951 0.5000 0.4038; neighbours 5 F at 2.29–2.48 Å, 2 O at 2.31 Å, 2 S at 2.97 Å
S ×1 at 0.3298 0.0000 0.6676; neighbours 6 Tb at 2.85–2.98 Å
S ×1 at 0.6729 0.5000 0.3379; neighbours 6 Tb at 2.86 Å
O ×1 at 0.4356 0.0000 0.3874; neighbours 4 Tb at 2.25–2.31 Å
O ×1 at 0.6160 0.0000 0.0511; neighbours 4 Tb at 2.24–2.34 Å
F ×1 at 0.1575 0.0000 0.8804; neighbours 3 Tb at 2.32–2.41 Å
F ×1 at 0.1133 0.0000 0.2749; neighbours 3 Tb at 2.28–2.39 Å
F ×1 at 0.7258 0.0000 0.8384; neighbours 3 Tb at 2.28–2.40 Å
F ×1 at 0.8560 0.5000 0.1173; neighbours 3 Tb at 2.29 Å
F ×1 at 0.8792 0.5000 0.7165; neighbours 3 Tb at 2.28–2.37 Å
F ×1 at 0.2697 0.5000 0.1488; neighbours 3 Tb at 2.29–2.34 Å
F ×1 at 0.9534 0.0000 0.5664; neighbours 4 Tb at 2.38–2.47 Å
F ×1 at 0.5702 0.5000 0.6258; neighbours 4 Tb at 2.34–2.42 Å
F ×1 at 0.3775 0.5000 0.9533; neighbours 4 Tb at 2.33–2.40 Å
F ×1 at 0.0440 0.5000 0.4317; neighbours 4 Tb at 2.38–2.48 Å
Volume 140.0 Å³ per formula unit, formation energy −4.007 eV/atom

Re24Al5
Space group I-43m (No. 217), 58 atoms in the conventional cell
Cell: a = 9.538 Å
Al ×2 at 0.0000 0.0000 0.0000; neighbours 4 Al at 2.91 Å, 12 Re at 2.98 Å
Al ×8 at 0.1762 0.8238 0.8238; neighbours 15 Re at 2.74–3.22 Å, 1 Al at 2.91 Å
Re ×24 at 0.1412 0.8588 0.5407; neighbours 11 Re at 2.54–2.87 Å, 2 Al at 2.74–3.22 Å
Re ×24 at 0.4082 0.5918 0.7837; neighbours 8 Re at 2.48–2.82 Å, 4 Al at 2.87–3.15 Å
Volume 433.9 Å³ per formula unit, formation energy −0.037 eV/atom
Same arrangement of atoms: Mg24Lu5, Mg24Ho5, Zr5Re24, Ti5Re24

LiMo2P3O13
Space group P2_1/c (No. 14), 76 atoms in the conventional cell
Cell: a = 6.374 Å, b = 22.104 Å, c = 8.693 Å, β = 127.77 °
Li ×4 at 0.0529 0.3510 0.7949; neighbours 4 O at 1.98–2.41 Å
Mo ×4 at 0.2844 0.2072 0.0503; neighbours 6 O at 1.67–2.10 Å
Mo ×4 at 0.4323 0.9343 0.2218; neighbours 6 O at 1.66–2.31 Å
P ×4 at 0.5252 0.9163 0.6525; neighbours 4 O at 1.50–1.60 Å
P ×4 at 0.6712 0.2050 0.9298; neighbours 4 O at 1.52–1.55 Å
P ×4 at 0.9937 0.3988 0.2010; neighbours 4 O at 1.51–1.59 Å
O ×4 at 0.9255 0.6633 0.7070; neighbours 1 P at 1.51 Å, 1 Mo at 2.02 Å
O ×4 at 0.6770 0.8794 0.8363; neighbours 1 P at 1.50 Å, 1 Mo at 2.10 Å
O ×4 at 0.2062 0.4320 0.2087; neighbours 1 P at 1.51 Å, 1 Mo at 1.99 Å
O ×4 at 0.3579 0.0894 0.4551; neighbours 1 P at 1.52 Å, 1 Li at 2.03 Å, 1 Mo at 2.31 Å
O ×4 at 0.7647 0.3863 0.9769; neighbours 2 P at 1.59–1.60 Å
O ×4 at 0.1220 0.9395 0.2280; neighbours 1 P at 1.51 Å, 1 Mo at 2.01 Å
O ×4 at 0.4834 0.9806 0.6863; neighbours 1 P at 1.51 Å, 1 Mo at 1.99 Å
O ×4 at 0.5687 0.1563 0.7748; neighbours 1 P at 1.52 Å, 1 Mo at 2.00 Å
O ×4 at 0.6105 0.3105 0.5725; neighbours 1 P at 1.55 Å, 1 Mo at 2.00 Å, 1 Li at 2.41 Å
O ×4 at 0.5422 0.2350 0.3298; neighbours 1 P at 1.52 Å, 1 Mo at 2.02 Å
O ×4 at 0.0248 0.7943 0.9342; neighbours 1 P at 1.53 Å, 1 Mo at 2.06 Å, 1 Li at 2.14 Å
O ×4 at 0.7484 0.4404 0.5182; neighbours 1 Mo at 1.66 Å
O ×4 at 0.7997 0.7766 0.5461; neighbours 1 Mo at 1.67 Å, 1 Li at 1.98 Å
Volume 242.0 Å³ per formula unit, formation energy −2.315 eV/atom